Polymorphs of Ba2GdTaO6 (calculated, ±7 meV/atom)

1) Fm-3m, 152.4 Å³ per formula unit, relative energy 5 meV/atom; a = 8.479 Å
   Ba (0.750, 0.250, 0.250): 12 O at 3.00 Å
   Gd (0.000, 0.000, 0.000): 6 O at 2.25 Å
   Ta (0.500, 0.000, 0.000): 6 O at 1.99 Å
   O (0.734, 0.000, 0.000): 1 Ta at 1.99 Å, 1 Gd at 2.25 Å, 4 Ba at 3.00 Å

2) I4/m, 151.5 Å³ per formula unit, relative energy 0 meV/atom; a = 5.962 Å, c = 8.523 Å
   Ba (0.000, 0.500, 0.750): 12 O at 2.80–3.22 Å
   Gd (0.500, 0.500, 0.000): 6 O at 2.27 Å
   Ta (0.000, 0.000, 0.000): 6 O at 1.99 Å
   O (0.802, 0.269, 0.000): 1 Ta at 1.99 Å, 1 Gd at 2.27 Å, 4 Ba at 2.80–3.22 Å
   O (0.000, 0.000, 0.766): 1 Ta at 1.99 Å, 1 Gd at 2.27 Å, 4 Ba at 2.98 Å

---

Polymorphs of Ba2GdWO6 (±1.5 kcal/mol)

1) Pn-3, 149.6 Å³ per formula unit, relative energy 0.0 kcal/mol; a = 8.427 Å; origin choice 2
   Ba (0.250, 0.250, 0.250): 12 O at 2.98 Å
   Ba (0.750, 0.750, 0.250): 12 O at 2.96–3.01 Å
   Gd (0.500, 0.500, 0.500): 6 O at 2.25 Å
   W (0.000, 0.000, 0.000): 6 O at 1.96 Å
   O (0.998, 0.002, 0.233): 1 W at 1.96 Å, 1 Gd at 2.25 Å, 4 Ba at 2.96–3.01 Å

2) Fm-3m, 149.6 Å³ per formula unit, relative energy 0.0 kcal/mol; a = 8.426 Å
   Ba (0.750, 0.750, 0.250): 12 O at 2.98 Å
   Gd (0.500, 0.000, 0.500): 6 O at 2.25 Å
   W (0.500, 0.000, 0.000): 6 O at 1.96 Å
   O (0.267, 0.500, 0.500): 1 W at 1.96 Å, 1 Gd at 2.25 Å, 4 Ba at 2.98 Å

---

Polymorphs of Ba2GeO4 (±5 kJ/mol)

1) Pna2_1, 116.9 Å³ per formula unit, energy above the lowest 0.5 kJ/mol
   Ba: 9 to 10 O at 2.54–3.60 Å
   Ge: 4 O at 1.74–1.77 Å
   O: 1 Ge at 1.74–1.77 Å, 4 to 5 Ba at 2.54–3.60 Å

2) P2_1/c, 116.8 Å³ per formula unit, energy above the lowest 0.0 kJ/mol
   Ba: 9 to 10 O at 2.54–3.55 Å
   Ge: 4 O at 1.74–1.77 Å
   O: 1 Ge at 1.74–1.77 Å, 4 to 5 Ba at 2.54–3.55 Å

3) P2_1/c, 135.1 Å³ per formula unit, energy above the lowest 42.2 kJ/mol
   Ba: 6 to 8 O at 2.49–3.47 Å
   Ge: 4 O at 1.75–1.77 Å
   O: 1 Ge at 1.75–1.77 Å, 3 to 4 Ba at 2.49–3.47 Å

4) Pna2_1, 117.0 Å³ per formula unit, energy above the lowest 0.2 kJ/mol
   Ba: 8 to 10 O at 2.54–3.55 Å
   Ge: 4 O at 1.74–1.77 Å
   O: 1 Ge at 1.74–1.77 Å, 3 to 5 Ba at 2.54–3.55 Å

---

Polymorphs of Ba2HgIn (±0.6 kcal/mol)

1) Fm-3m, 144.1 Å³ per formula unit, energy above the lowest 0.0 kcal/mol; a = 8.323 Å
   Ba (0.250, 0.750, 0.750): 4 In at 3.60 Å, 4 Hg at 3.60 Å, 6 Ba at 4.16 Å
   In (0.000, 0.500, 0.000): 8 Ba at 3.60 Å
   Hg (0.000, 0.000, 0.000): 8 Ba at 3.60 Å
2) Pm, 144.1 Å³ per formula unit, energy above the lowest 0.1 kcal/mol; a = 5.918 Å, b = 4.113 Å, c = 5.920 Å, β = 90.1 °
   Ba (0.873, 0.500, 0.628): 4 In at 3.59–3.61 Å, 4 Hg at 3.60–3.61 Å, 6 Ba at 4.11–4.22 Å
   Ba (0.377, 0.500, 0.123): 4 Hg at 3.59–3.62 Å, 4 In at 3.60 Å, 6 Ba at 4.11–4.22 Å
   In (0.878, 0.000, 0.130): 8 Ba at 3.59–3.61 Å
   Hg (0.372, 0.000, 0.620): 8 Ba at 3.59–3.62 Å

---

Polymorphs of Ba2InBiO6 (±1.5 kcal/mol)

1) Fm-3m, 147.8 Å³ per formula unit, relative energy 0.1 kcal/mol
   Ba: 12 O at 2.97 Å
   In: 6 O at 2.13 Å
   Bi: 6 O at 2.07 Å
   O: 1 Bi at 2.07 Å, 1 In at 2.13 Å, 4 Ba at 2.97 Å
2) Pn-3, 147.9 Å³ per formula unit, relative energy 0.0 kcal/mol
   Ba: 12 O at 2.97 Å
   Ba: 12 O at 2.85–3.09 Å
   In: 6 O at 2.13 Å
   Bi: 6 O at 2.07 Å
   O: 1 Bi at 2.07 Å, 1 In at 2.13 Å, 4 Ba at 2.85–3.09 Å

---

Polymorphs of Ba2LaCrO6

a) Fm-3m, 148.7 Å³ per formula unit, relative energy 1.8 kcal/mol
   Ba: 12 O at 2.98 Å
   La: 6 O at 2.33 Å
   Cr: 6 O at 1.87 Å
   O: 1 Cr at 1.87 Å, 1 La at 2.33 Å, 4 Ba at 2.98 Å
b) Pm, 149.4 Å³ per formula unit, relative energy 0.0 kcal/mol
   Ba: 12 O at 2.72–3.45 Å
   La: 6 O at 2.26–2.52 Å
   Cr: 6 O at 1.71–2.09 Å
   O: 1 Cr at 1.71–2.09 Å, 1 La at 2.26–2.52 Å, 4 Ba at 2.72–3.45 Å